# Crystal structures (computed, ±0.04 eV/atom)

### Na3Li4Th6F31
Space group P3c1 (No. 158), 88 atoms in the conventional cell
Cell: a = 9.781 Å, c = 13.248 Å
Na ×2 at 0.6667 0.3333 0.7575; neighbours 6 F at 2.26–2.29 Å
Na ×2 at 0.3333 0.6667 0.1292; neighbours 9 F at 2.40–2.70 Å
Na ×2 at 0.0000 0.0000 0.9529; neighbours 6 F at 2.25–2.27 Å
Li ×6 at 0.5725 0.6215 0.3140; neighbours 4 F at 1.89–2.03 Å
Li ×2 at 0.3333 0.6667 0.3622; neighbours 6 F at 1.92–2.03 Å
Th ×6 at 0.2474 0.9913 0.7063; neighbours 10 F at 2.31–2.56 Å
Th ×6 at 0.9387 0.5877 0.5001; neighbours 9 F at 2.27–2.55 Å
F ×6 at 0.1479 0.3582 0.0828; neighbours 2 Th at 2.29–2.37 Å, 1 Na at 2.70 Å
F ×6 at 0.4967 0.3200 0.9531; neighbours 2 Th at 2.32–2.36 Å
F ×6 at 0.7772 0.7986 0.8841; neighbours 1 Na at 2.27 Å, 2 Th at 2.37–2.39 Å
F ×6 at 0.6165 0.0904 0.3118; neighbours 1 Li at 2.03 Å, 1 Na at 2.29 Å, 2 Th at 2.38–2.55 Å
F ×6 at 0.2284 0.7476 0.2654; neighbours 2 Li at 1.90–2.03 Å, 1 Th at 2.31 Å, 1 Na at 2.40 Å
F ×6 at 0.5184 0.5488 0.6249; neighbours 2 Th at 2.36 Å, 1 Na at 2.59 Å
F ×6 at 0.7514 0.2170 0.6457; neighbours 1 Na at 2.26 Å, 2 Th at 2.35–2.48 Å
F ×6 at 0.1355 0.5781 0.9327; neighbours 2 Li at 1.92 Å, 1 Th at 2.27 Å
F ×6 at 0.2150 0.1272 0.0517; neighbours 1 Na at 2.25 Å, 2 Th at 2.34–2.42 Å
F ×6 at 0.9820 0.2238 0.2613; neighbours 1 Li at 1.89 Å, 2 Th at 2.41–2.56 Å
F ×2 at 0.0000 0.0000 0.6962; neighbours 3 Th at 2.47 Å
Volume 548.8 Å³ per formula unit, formation energy -4.014 eV/atom

### Na2LiTiF6
Space group C2/m (No. 12), 20 atoms in the conventional cell
Cell: a = 9.315 Å, b = 5.511 Å, c = 5.398 Å, β = 123.94 °
Na ×4 at 0.7510 0.0000 0.2847; neighbours 7 F at 2.25–2.88 Å
Li ×2 at 0.5000 0.0000 0.5000; neighbours 6 F at 1.98–2.15 Å
Ti ×2 at 0.0000 0.0000 0.0000; neighbours 6 F at 1.91–1.99 Å
F ×8 at 0.4395 0.7495 0.6899; neighbours 1 Li at 1.98 Å, 1 Ti at 1.99 Å, 2 Na at 2.31–2.34 Å
F ×4 at 0.7640 0.0000 0.8803; neighbours 1 Ti at 1.91 Å, 1 Li at 2.15 Å, 3 Na at 2.25–2.88 Å
Volume 114.9 Å³ per formula unit, formation energy -3.307 eV/atom

### Na3Li3Ti2F12
Space group P-1 (No. 2), 80 atoms in the conventional cell
Cell: a = 10.649 Å, b = 10.704 Å, c = 10.714 Å, α = 109.61 °, β = 109.05 °, γ = 109.42 °
Na ×2 at 0.1265 0.7498 0.8725; neighbours 8 F at 2.34–2.57 Å
Na ×2 at 0.3783 0.2553 0.6266; neighbours 8 F at 2.36–2.57 Å
Na ×2 at 0.7524 0.3730 0.6328; neighbours 8 F at 2.35–2.63 Å
Na ×2 at 0.1210 0.3703 0.7414; neighbours 8 F at 2.36–2.61 Å
Na ×2 at 0.3712 0.1252 0.2500; neighbours 8 F at 2.35–2.54 Å
Na ×2 at 0.2457 0.1232 0.8719; neighbours 8 F at 2.34–2.62 Å
Li ×2 at 0.3720 0.6228 0.7501; neighbours 4 F at 1.82–1.85 Å
Li ×2 at 0.7508 0.6256 0.8717; neighbours 4 F at 1.83–1.86 Å
Li ×2 at 0.8747 0.7526 0.6256; neighbours 4 F at 1.82–1.86 Å
Li ×2 at 0.6222 0.2476 0.8730; neighbours 4 F at 1.83–1.86 Å
Li ×2 at 0.1237 0.8743 0.2508; neighbours 4 F at 1.83–1.86 Å
Li ×2 at 0.2498 0.8737 0.6254; neighbours 4 F at 1.82–1.85 Å
Ti ×1 at 0.5000 0.0000 0.0000; neighbours 6 F at 1.92–1.99 Å
Ti ×1 at 0.5000 0.0000 0.5000; neighbours 6 F at 1.93–1.99 Å
Ti ×1 at 0.0000 0.5000 0.5000; neighbours 6 F at 1.92–1.99 Å
Ti ×1 at 0.5000 0.5000 0.0000; neighbours 6 F at 1.92–2.00 Å
Ti ×1 at 0.0000 0.5000 0.0000; neighbours 6 F at 1.92–2.00 Å
Ti ×1 at 0.0000 0.0000 0.5000; neighbours 6 F at 1.92–1.99 Å
Ti ×1 at 0.5000 0.5000 0.5000; neighbours 6 F at 1.93–1.99 Å
Ti ×1 at 0.0000 0.0000 0.0000; neighbours 6 F at 1.92–2.00 Å
F ×2 at 0.5788 0.3847 0.4020; neighbours 1 Li at 1.85 Å, 1 Ti at 1.93 Å, 2 Na at 2.41–2.63 Å
F ×2 at 0.5946 0.1151 0.4199; neighbours 1 Li at 1.85 Å, 1 Ti at 1.93 Å, 2 Na at 2.42–2.54 Å
F ×2 at 0.9173 0.5950 0.6106; neighbours 1 Li at 1.86 Å, 1 Ti at 1.92 Å, 2 Na at 2.43–2.58 Å
F ×2 at 0.8996 0.3213 0.5216; neighbours 1 Li at 1.82 Å, 1 Ti at 1.99 Å, 2 Na at 2.35–2.47 Å
F ×2 at 0.4737 0.2956 0.8805; neighbours 1 Li at 1.84 Å, 1 Ti at 2.00 Å, 2 Na at 2.40–2.46 Å
F ×2 at 0.9199 0.3218 0.7992; neighbours 1 Li at 1.83 Å, 1 Ti at 1.99 Å, 2 Na at 2.36–2.43 Å
F ×2 at 0.0265 0.1203 0.7037; neighbours 1 Li at 1.83 Å, 1 Ti at 1.99 Å, 2 Na at 2.36–2.42 Å
F ×2 at 0.1776 0.5958 0.9844; neighbours 1 Li at 1.86 Å, 1 Ti at 1.92 Å, 2 Na at 2.44–2.60 Å
F ×2 at 0.3074 0.3892 0.9857; neighbours 1 Li at 1.86 Å, 1 Ti at 1.92 Å, 2 Na at 2.43–2.61 Å
F ×2 at 0.2027 0.1774 0.0794; neighbours 1 Li at 1.83 Å, 1 Ti at 2.00 Å, 2 Na at 2.34–2.47 Å
F ×2 at 0.0221 0.8994 0.8214; neighbours 1 Li at 1.82 Å, 1 Ti at 1.99 Å, 2 Na at 2.34–2.49 Å
F ×2 at 0.1765 0.5822 0.7028; neighbours 1 Li at 1.83 Å, 1 Ti at 1.99 Å, 2 Na at 2.36–2.43 Å
F ×2 at 0.3009 0.9233 0.8217; neighbours 1 Li at 1.82 Å, 1 Ti at 1.99 Å, 2 Na at 2.34–2.50 Å
F ×2 at 0.3797 0.4776 0.7995; neighbours 1 Li at 1.82 Å, 1 Ti at 1.99 Å, 2 Na at 2.37–2.47 Å
F ×2 at 0.3765 0.9016 0.0794; neighbours 1 Li at 1.84 Å, 1 Ti at 1.99 Å, 2 Na at 2.34–2.51 Å
F ×2 at 0.3203 0.0204 0.4007; neighbours 1 Li at 1.83 Å, 1 Ti at 1.99 Å, 2 Na at 2.35–2.54 Å
F ×2 at 0.4852 0.1762 0.1008; neighbours 1 Li at 1.85 Å, 1 Ti at 1.92 Å, 2 Na at 2.40–2.62 Å
F ×2 at 0.5809 0.2009 0.6785; neighbours 1 Li at 1.83 Å, 1 Ti at 1.99 Å, 2 Na at 2.36–2.43 Å
F ×2 at 0.9068 0.5846 0.8808; neighbours 1 Li at 1.84 Å, 1 Ti at 2.00 Å, 2 Na at 2.35–2.47 Å
F ×2 at 0.1200 0.2013 0.5225; neighbours 1 Li at 1.83 Å, 1 Ti at 1.99 Å, 2 Na at 2.38–2.43 Å
F ×2 at 0.8870 0.0786 0.9028; neighbours 1 Li at 1.86 Å, 1 Ti at 1.92 Å, 2 Na at 2.38–2.57 Å
F ×2 at 0.4013 0.5228 0.3227; neighbours 1 Li at 1.83 Å, 1 Ti at 1.99 Å, 2 Na at 2.35–2.46 Å
F ×2 at 0.8075 0.9846 0.3899; neighbours 1 Li at 1.85 Å, 1 Ti at 1.92 Å, 2 Na at 2.42–2.57 Å
F ×2 at 0.6785 0.7016 0.5833; neighbours 1 Li at 1.82 Å, 1 Ti at 1.98 Å, 2 Na at 2.37–2.44 Å
Volume 236.0 Å³ per formula unit, formation energy -3.348 eV/atom

### Na3LiTi2F12
Space group P-42_1c (No. 114), 36 atoms in the conventional cell
Cell: a = 5.080 Å, c = 17.888 Å
Na ×4 at 0.5000 0.0000 0.8102; neighbours 6 F at 2.24–2.37 Å
Na ×2 at 0.5000 0.5000 0.0000; neighbours 8 F at 2.27–2.55 Å
Li ×2 at 0.5000 0.5000 0.5000; neighbours 4 F at 1.87 Å
Ti ×4 at 0.5000 0.0000 0.6249; neighbours 6 F at 1.84–1.89 Å
F ×8 at 0.7053 0.7107 0.8843; neighbours 1 Ti at 1.85 Å, 2 Na at 2.24–2.55 Å
F ×8 at 0.6488 0.7958 0.6990; neighbours 1 Ti at 1.84 Å, 2 Na at 2.34–2.37 Å
F ×8 at 0.6532 0.7825 0.5507; neighbours 1 Li at 1.87 Å, 1 Ti at 1.89 Å, 1 Na at 2.27 Å
Volume 230.8 Å³ per formula unit, formation energy -3.404 eV/atom

### NaLi2VF6
Space group Fm-3m (No. 225), 40 atoms in the conventional cell
Cell: a = 8.058 Å
Na ×4 at 0.5000 0.0000 0.0000; neighbours 6 F at 2.12 Å
Li ×8 at 0.2500 0.7500 0.7500
V ×4 at 0.0000 0.5000 0.5000; neighbours 6 F at 1.91 Å
F ×24 at 0.5000 0.0000 0.7369; neighbours 1 V at 1.91 Å, 1 Na at 2.12 Å
Volume 130.8 Å³ per formula unit, formation energy -2.887 eV/atom

### NaLiY2F8
Space group Cmcm (No. 63), 48 atoms in the conventional cell
Cell: a = 10.405 Å, b = 8.246 Å, c = 6.994 Å
Na ×4 at 0.0000 0.3392 0.2500; neighbours 7 F at 2.21–2.52 Å
Li ×4 at 0.5000 0.5000 0.5000; neighbours 6 F at 1.89–2.22 Å
Y ×8 at 0.1865 0.2639 0.7500; neighbours 8 F at 2.18–2.43 Å
F ×8 at 0.7816 0.5281 0.7500; neighbours 2 Y at 2.18–2.20 Å, 1 Na at 2.52 Å
F ×16 at 0.8627 0.7993 0.9485; neighbours 1 Li at 2.22 Å, 2 Y at 2.23–2.32 Å, 1 Na at 2.30 Å
F ×4 at 0.0000 0.9127 0.2500; neighbours 2 Li at 1.89 Å, 2 Y at 2.43 Å
F ×4 at 0.0000 0.3932 0.7500; neighbours 1 Na at 2.21 Å, 2 Y at 2.21 Å
Volume 150.0 Å³ per formula unit, formation energy -4.034 eV/atom

### Li3NbF6
Space group P-1 (No. 2), 10 atoms in the conventional cell
Cell: a = 5.268 Å, b = 5.404 Å, c = 5.891 Å, α = 63.55 °, β = 67.45 °, γ = 84.41 °
Li ×2 at 0.5793 0.7265 0.0274; neighbours 5 F at 1.85–2.04 Å
Li ×1 at 0.0000 0.0000 0.0000; neighbours 4 F at 1.87 Å
Nb ×1 at 0.0000 0.5000 0.5000; neighbours 6 F at 2.03–2.16 Å
F ×2 at 0.8170 0.6441 0.2180; neighbours 2 Li at 1.87–1.88 Å, 1 Nb at 2.06 Å
F ×2 at 0.3170 0.3742 0.2552; neighbours 2 Li at 1.85–2.04 Å, 1 Nb at 2.03 Å
F ×2 at 0.7560 0.1174 0.8182; neighbours 3 Li at 1.87–2.01 Å, 1 Nb at 2.16 Å
Volume 138.1 Å³ per formula unit, formation energy -2.988 eV/atom

### Li2NbF6
Space group C2/m (No. 12), 18 atoms in the conventional cell
Cell: a = 4.863 Å, b = 8.548 Å, c = 4.596 Å, β = 90.59 °
Li ×4 at 0.0000 0.6729 0.0000; neighbours 6 F at 1.95–2.08 Å
Nb ×2 at 0.0000 0.0000 0.5000; neighbours 6 F at 1.93–2.01 Å
F ×4 at 0.3172 0.0000 0.2512; neighbours 1 Nb at 1.93 Å, 2 Li at 2.08 Å
F ×8 at 0.8321 0.8361 0.2409; neighbours 2 Li at 1.95 Å, 1 Nb at 2.01 Å
Volume 95.5 Å³ per formula unit, formation energy -3.190 eV/atom